## Crystal structure (computed, machine-learned potential, ±0.03 eV per atom)

### Mg2Al3CrS8
Space group R-3m (No. 166), 42 atoms in the conventional cell
Cell: a = 7.143 Å, c = 17.593 Å
Mg ×6 at 0.0000 0.0000 0.6257; neighbours 4 S at 2.40 Å
Al ×9 at 0.5000 0.0000 0.5000; neighbours 6 S at 2.41 Å
Cr ×3 at 0.6667 0.3333 0.3333; neighbours 6 S at 2.42 Å
S ×18 at 0.1826 0.3651 0.5790; neighbours 1 Mg at 2.40 Å, 2 Al at 2.41 Å, 1 Cr at 2.42 Å
S ×6 at 0.6667 0.3333 0.5714; neighbours 1 Mg at 2.40 Å, 3 Al at 2.41 Å
Volume 259.1 Å³ per formula unit, formation energy -19.45 eV per formula unit
Same arrangement of atoms: Mg2Ti3MoS8, Zn2CrFe3O8, Mg2Ni3CrS8, Mg2MnV3S8